Reactions of Ta2O5 with oxides of the alkali metals (computed, from a machine-learned potential, ±0.3 eV)

| element | reaction | energy per formula unit of product (eV) |
| --- | --- | --- |
| Li | Li2O + 2 Ta2O5 → Li2Ta4O11 | -1.37 |
| Na | Na2O + 2 Ta2O5 → Na2Ta4O11 | -3.60 |
| K | K2O + 2 Ta2O5 → K2Ta4O11 | -4.74 |

Reactions of Ta2O5 with oxides of the alkali metals (±1.9 kcal/mol)

Li: reaction Li2O + Ta2O5 ⟶ 2 LiTaO3; reaction energy per formula unit formed -21 kcal/mol. Na: reaction Na2O + Ta2O5 ⟶ 2 NaTaO3; reaction energy per formula unit formed -37 kcal/mol. K: reaction K2O + Ta2O5 ⟶ 2 KTaO3; reaction energy per formula unit formed -49 kcal/mol. Rb: reaction Rb2O + Ta2O5 ⟶ 2 RbTaO3; reaction energy per formula unit formed -43 kcal/mol. Cs: reaction Cs2O + Ta2O5 ⟶ 2 CsTaO3; reaction energy per formula unit formed -35 kcal/mol.

Reactions of TeO2 with oxides of the alkali metals (±17 kJ/mol)

| element | reaction | energy per formula unit of product (kJ/mol) | change in volume (%) |
| --- | --- | --- | --- |
| Li | Li2O + TeO2 = Li2TeO3 | -147 | 17.1 |
| Na | Na2O + TeO2 = Na2TeO3 | -248 | -1.2 |
| K | K2O + TeO2 = K2TeO3 | -310 | 8.4 |
| Rb | Rb2O + TeO2 = Rb2TeO3 | -319 | 13.3 |
| Cs | Cs2O + TeO2 = Cs2TeO3 | -317 | 9.9 |